## Relaxed crystal structures (calculated, from a machine-learned potential, ±0.05 eV/atom)

### DyPt8P2
Space group C2/m (No. 12), 22 atoms in the conventional cell
Cell: a = 11.765 Å, b = 3.990 Å, c = 9.277 Å, β = 127.26 °
Dy ×2 at 0.5000 0.0000 0.5000; neighbours 14 Pt at 3.02–3.77 Å, 4 P at 3.12 Å, 2 Dy at 3.99 Å
P ×4 at 0.5591 0.5000 0.2931; neighbours 7 Pt at 2.20–2.86 Å, 2 Dy at 3.12 Å
Pt ×4 at 0.7265 0.5000 0.5886; neighbours 3 P at 2.20–2.86 Å, 6 Pt at 2.76–2.84 Å, 3 Dy at 3.02–3.77 Å
Pt ×4 at 0.3212 0.5000 0.1543; neighbours 1 P at 2.26 Å, 9 Pt at 2.70–3.03 Å, 2 Dy at 3.24 Å
Pt ×4 at 0.1631 0.0000 0.1482; neighbours 1 P at 2.30 Å, 10 Pt at 2.70–3.08 Å, 1 Dy at 3.27 Å
Pt ×4 at 0.4744 0.0000 0.1298; neighbours 2 P at 2.33 Å, 9 Pt at 2.79–2.91 Å, 1 Dy at 3.26 Å
Volume 173.3 Å³ per formula unit, formation energy -0.633 eV/atom

### MgNiCr2Fe3P6O24
Space group R3 (No. 146), 111 atoms in the conventional cell
Cell: a = 8.517 Å, c = 20.470 Å
Mg ×3 at 0.3333 0.6667 0.7919; neighbours 6 O at 2.01–2.06 Å
Cr ×3 at 0.3333 0.6667 0.6574; neighbours 6 O at 2.03–2.05 Å
Cr ×3 at 0.3333 0.6667 0.1653; neighbours 6 O at 2.03–2.06 Å
Fe ×3 at 0.3333 0.6667 0.5123; neighbours 6 O at 1.89–2.12 Å
Fe ×3 at 0.3333 0.6667 0.3098; neighbours 6 O at 1.89–2.12 Å
Fe ×3 at 0.3333 0.6667 0.0333; neighbours 6 O at 2.02–2.09 Å, 1 Ni at 2.49 Å
Ni ×3 at 0.3333 0.6667 0.9116; neighbours 6 O at 1.99–2.10 Å, 1 Fe at 2.49 Å
P ×9 at 0.9999 0.6975 0.2459; neighbours 4 O at 1.52–1.55 Å
P ×9 at 0.3690 0.0398 0.0777; neighbours 4 O at 1.51–1.56 Å
O ×9 at 0.3028 0.8478 0.3513; neighbours 1 P at 1.51 Å, 1 Fe at 1.89 Å
O ×9 at 0.8344 0.5048 0.2546; neighbours 1 P at 1.55 Å, 1 Cr at 2.03 Å, 1 Fe at 2.12 Å
O ×9 at 0.3248 0.4729 0.8548; neighbours 1 P at 1.53 Å, 1 Ni at 1.99 Å, 1 Mg at 2.06 Å
O ×9 at 0.1667 0.6741 0.2345; neighbours 1 P at 1.55 Å, 1 Cr at 2.03 Å, 1 Fe at 2.12 Å
O ×9 at 0.1189 0.4948 0.4696; neighbours 1 P at 1.51 Å, 1 Fe at 1.89 Å
O ×9 at 0.1787 0.0080 0.0596; neighbours 1 P at 1.55 Å, 1 Mg at 2.01 Å, 1 Cr at 2.05 Å
O ×9 at 0.3477 0.8531 0.0978; neighbours 1 P at 1.56 Å, 1 Fe at 2.02 Å, 1 Cr at 2.06 Å
O ×9 at 0.1321 0.6604 0.9729; neighbours 1 P at 1.52 Å, 1 Fe at 2.09 Å, 1 Ni at 2.10 Å
Volume 428.7 Å³ per formula unit, formation energy -2.250 eV/atom


## Relaxed crystal structure (±0.03 eV per atom)

### MgHo2W2Cl2O8
Space group C2 (No. 5), 30 atoms in the conventional cell
Cell: a = 10.586 Å, b = 7.017 Å, c = 6.873 Å, β = 110.52 °
Ho ×4 at 0.7642 0.9954 0.8896; neighbours 6 O at 2.25–2.50 Å, 2 Cl at 2.85–2.96 Å
Mg ×2 at 0.5000 0.1904 0.5000; neighbours 4 O at 2.09–2.15 Å, 2 Cl at 2.52 Å
W ×4 at 0.6432 0.0037 0.2694; neighbours 4 O at 1.82–1.84 Å
Cl ×4 at 0.5017 0.4497 0.2466; neighbours 1 Mg at 2.52 Å, 2 Ho at 2.85–2.96 Å
O ×4 at 0.6918 0.0836 0.5414; neighbours 1 W at 1.84 Å, 1 Mg at 2.09 Å, 1 Ho at 2.33 Å
O ×4 at 0.5361 0.0026 0.7613; neighbours 1 W at 1.83 Å, 1 Mg at 2.15 Å, 1 Ho at 2.26 Å
O ×4 at 0.3221 0.8056 0.8756; neighbours 1 W at 1.82 Å, 2 Ho at 2.27–2.50 Å
O ×4 at 0.2736 0.1789 0.8440; neighbours 1 W at 1.84 Å, 2 Ho at 2.25–2.38 Å
Volume 239.1 Å³ per formula unit, formation energy -39.21 eV per formula unit